Lowest-energy products of mixtures of solids, 0 K (computed, machine-learned potential)

RbF + FeF2 ⟶ RbFeF3   -53 ± 4 kJ/mol
5 La2Te3 + 10 Y ⟶ 10 LaTe + Y8Te3 + 2 YTe   -548 ± 130 kJ/mol
Sb2O5 + H2O: no products of lower energy found
2 NH3 + 2 Ga ⟶ 3 H2 + 2 GaN   -26 ± 80 kJ/mol